# Relaxed crystal structures (computed, ±1.2 kcal/mol per atom)

### BiB2O4F
Space group P3_2 (No. 145), 24 atoms in the conventional cell
Cell: a = 6.694 Å, c = 6.427 Å
Bi ×3 at 0.5668 0.9591 0.7836; neighbours 7 O at 2.16–2.91 Å, 1 F at 2.79 Å
B ×3 at 0.0968 0.9760 0.7813; neighbours 4 O at 1.45–1.49 Å
B ×3 at 0.0173 0.6206 0.9996; neighbours 1 F at 1.43 Å, 3 O at 1.46–1.47 Å
O ×3 at 0.6461 0.8459 0.1824; neighbours 2 B at 1.46–1.47 Å, 2 Bi at 2.45–2.80 Å
O ×3 at 0.3094 0.2032 0.8124; neighbours 2 B at 1.47 Å, 2 Bi at 2.38–2.91 Å
O ×3 at 0.0410 0.9435 0.5620; neighbours 2 B at 1.45 Å, 1 Bi at 2.36 Å
O ×3 at 0.4411 0.5925 0.8043; neighbours 1 B at 1.46 Å, 2 Bi at 2.16–2.22 Å
F ×3 at 0.5668 0.1436 0.2171; neighbours 1 B at 1.43 Å, 1 Bi at 2.79 Å
Volume 83.1 Å³ per formula unit, formation energy -442 kcal/mol

### NdFe6BiB8O24
Space group R32 (No. 155), 120 atoms in the conventional cell
Cell: a = 9.566 Å, c = 15.118 Å
Nd ×3 at 0.3333 0.6667 0.6667; neighbours 12 O at 2.39–3.14 Å
Fe ×9 at 0.0000 0.5516 0.0000; neighbours 6 O at 1.96–2.03 Å
Fe ×9 at 0.3333 0.2174 0.1667; neighbours 6 O at 1.95–2.04 Å
Bi ×3 at 0.3333 0.6667 0.1667; neighbours 6 O at 2.38 Å
B ×6 at 0.3333 0.6667 0.9170; neighbours 3 O at 1.38 Å
B ×18 at 0.0001 0.4470 0.2496; neighbours 3 O at 1.37 Å
O ×18 at 0.9983 0.5896 0.2505; neighbours 1 B at 1.37 Å, 2 Fe at 2.03 Å, 1 Nd at 3.14 Å
O ×18 at 0.8554 0.3070 0.2411; neighbours 1 B at 1.37 Å, 1 Fe at 1.95 Å, 1 Nd at 2.39 Å
O ×18 at 0.5212 0.6401 0.0748; neighbours 1 B at 1.37 Å, 1 Fe at 1.96 Å, 1 Bi at 2.38 Å
O ×18 at 0.3335 0.5226 0.9168; neighbours 1 B at 1.38 Å, 2 Fe at 2.02 Å
Volume 399.4 Å³ per formula unit, formation energy -2149 kcal/mol

### YFe6BiB8O24
Space group P2 (No. 3), 40 atoms in the conventional cell
Cell: a = 6.052 Å, b = 9.543 Å, c = 7.448 Å, β = 113.16 °
Y ×1 at 0.5000 0.0007 0.5000; neighbours 12 O at 2.32–3.16 Å
Fe ×2 at 0.0521 0.2742 0.2260; neighbours 6 O at 1.95–2.04 Å
Fe ×2 at 0.0485 0.7762 0.7238; neighbours 6 O at 1.96–2.03 Å
Fe ×1 at 0.5000 0.9496 0.0000; neighbours 6 O at 1.97–2.03 Å
Fe ×1 at 0.5000 0.4498 0.5000; neighbours 6 O at 1.96–2.03 Å
Bi ×1 at 0.5000 0.4994 0.0000; neighbours 6 O at 2.38–2.41 Å
B ×1 at 0.0000 0.0003 0.0000; neighbours 3 O at 1.37 Å
B ×1 at 0.0000 0.4999 0.5000; neighbours 3 O at 1.38 Å
B ×2 at 0.4487 0.2214 0.7749; neighbours 3 O at 1.37 Å
B ×2 at 0.4475 0.7267 0.2769; neighbours 3 O at 1.37 Å
B ×1 at 0.0000 0.5516 0.0000; neighbours 3 O at 1.37 Å
B ×1 at 0.0000 0.0522 0.5000; neighbours 3 O at 1.37 Å
O ×2 at 0.8562 0.9284 0.0729; neighbours 1 B at 1.38 Å, 2 Fe at 2.01 Å
O ×2 at 0.8554 0.4276 0.5714; neighbours 1 B at 1.38 Å, 2 Fe at 2.01 Å
O ×1 at 0.0000 0.1443 0.0000; neighbours 1 B at 1.37 Å, 2 Fe at 2.01 Å
O ×1 at 0.0000 0.6442 0.5000; neighbours 1 B at 1.38 Å, 2 Fe at 2.02 Å
O ×2 at 0.4748 0.0785 0.7864; neighbours 1 B at 1.37 Å, 1 Fe at 1.97 Å, 1 Y at 2.32 Å
O ×2 at 0.4646 0.5832 0.2906; neighbours 1 B at 1.37 Å, 1 Fe at 1.96 Å, 1 Bi at 2.39 Å
O ×2 at 0.7102 0.2944 0.1708; neighbours 1 B at 1.37 Å, 1 Fe at 1.95 Å, 1 Bi at 2.41 Å
O ×2 at 0.7056 0.8051 0.6684; neighbours 1 B at 1.37 Å, 1 Fe at 1.97 Å, 1 Y at 2.32 Å
O ×2 at 0.8731 0.6203 0.0907; neighbours 1 B at 1.37 Å, 1 Fe at 1.96 Å, 1 Bi at 2.38 Å
O ×2 at 0.8650 0.1180 0.5860; neighbours 1 B at 1.37 Å, 1 Fe at 1.97 Å, 1 Y at 2.33 Å
O ×2 at 0.5925 0.7958 0.2042; neighbours 1 B at 1.37 Å, 2 Fe at 2.03 Å, 1 Y at 3.16 Å
O ×2 at 0.5908 0.2959 0.7041; neighbours 1 B at 1.37 Å, 2 Fe at 2.02 Å, 1 Y at 3.14 Å
O ×1 at 0.0000 0.4083 0.0000; neighbours 1 B at 1.37 Å, 2 Fe at 2.04 Å
O ×1 at 0.0000 0.9084 0.5000; neighbours 1 B at 1.37 Å, 2 Fe at 2.02 Å, 2 Y at 3.15 Å
Volume 395.5 Å³ per formula unit, formation energy -2155 kcal/mol

### Bi2HB3O8
Space group Pbca (No. 61), 112 atoms in the conventional cell
Cell: a = 5.980 Å, b = 11.326 Å, c = 19.268 Å
Bi ×8 at 0.7150 0.8470 0.3220; neighbours 4 O at 2.08–2.85 Å
Bi ×8 at 0.2955 0.0957 0.3060; neighbours 7 O at 2.15–2.88 Å
B ×8 at 0.3590 0.8501 0.4380; neighbours 4 O at 1.43–1.49 Å
B ×8 at 0.7702 0.0779 0.4470; neighbours 3 O at 1.36–1.38 Å
B ×8 at 0.4575 0.2073 0.4527; neighbours 3 O at 1.35–1.40 Å
H ×8 at 0.0406 0.9852 0.4365; neighbours 1 O at 0.99 Å
O ×8 at 0.4437 0.9103 0.3782; neighbours 1 B at 1.43 Å, 2 Bi at 2.08–2.67 Å
O ×8 at 0.3042 0.2627 0.4131; neighbours 2 B at 1.35–1.47 Å, 1 Bi at 2.80 Å
O ×8 at 0.5884 0.9841 0.2575; neighbours 3 Bi at 2.13–2.35 Å
O ×8 at 0.6167 0.1475 0.4130; neighbours 2 B at 1.38–1.40 Å, 1 Bi at 2.88 Å
O ×8 at 0.9248 0.0217 0.4065; neighbours 1 H at 0.99 Å, 1 B at 1.37 Å, 1 Bi at 2.85 Å
O ×8 at 0.5374 0.7917 0.4774; neighbours 2 B at 1.35–1.47 Å
O ×8 at 0.5275 0.7109 0.2690; neighbours 3 Bi at 2.16–2.44 Å
O ×8 at 0.2385 0.9358 0.4832; neighbours 2 B at 1.36–1.49 Å
Volume 163.1 Å³ per formula unit, formation energy -655 kcal/mol

---

BiH11B12O3
Space group Pnma (No. 62), 108 atoms in the conventional cell
Cell: a = 13.548 Å, b = 8.817 Å, c = 10.036 Å
Bi ×4 at 0.1810 0.7500 0.8079
B ×4 at 0.2839 0.7500 0.1827
B ×8 at 0.2010 0.6461 0.2700
B ×8 at 0.3288 0.5850 0.2402
B ×4 at 0.4071 0.7500 0.2218
B ×8 at 0.4040 0.6483 0.3755
B ×8 at 0.2795 0.5870 0.4037
B ×4 at 0.2021 0.7500 0.4230
B ×4 at 0.3258 0.7500 0.4855
H ×8 at 0.1335 0.5763 0.2270
H ×8 at 0.3456 0.4781 0.1701
H ×4 at 0.4740 0.7500 0.1464
H ×8 at 0.4724 0.5754 0.4106
H ×8 at 0.2614 0.4721 0.4638
H ×4 at 0.1318 0.7500 0.4945
H ×4 at 0.3415 0.7500 0.6021
O ×4 at 0.0472 0.7500 0.8593
O ×8 at 0.4297 0.6822 0.8862
Volume 299.7 Å³ per formula unit, formation energy -33 kcal/mol

BiH3B4O9
Space group P-1 (No. 2), 34 atoms in the conventional cell
Cell: a = 4.283 Å, b = 8.554 Å, c = 10.452 Å, α = 113.31 °, β = 101.02 °, γ = 90.53 °
Bi ×2 at 0.8468 0.1748 0.4588
B ×2 at 0.8852 0.7138 0.9868
B ×2 at 0.0025 0.6068 0.7432
B ×2 at 0.7449 0.8721 0.8436
B ×2 at 0.5483 0.5525 0.3636
H ×2 at 0.5326 0.9442 0.1037
H ×2 at 0.9214 0.5886 0.1117
H ×2 at 0.9472 0.1411 0.7136
O ×2 at 0.9061 0.7724 0.7459
O ×2 at 0.0150 0.6003 0.8833
O ×2 at 0.7741 0.4649 0.6353
O ×2 at 0.3126 0.5887 0.7073
O ×2 at 0.7533 0.8535 0.9703
O ×2 at 0.4199 0.0032 0.1796
O ×2 at 0.8708 0.7000 0.1107
O ×2 at 0.3176 0.2842 0.5616
O ×2 at 0.8823 0.0612 0.6135
Volume 171.8 Å³ per formula unit, formation energy -820 kcal/mol